Polymorphs of Li2Ti2O5 (calculated, ±7 meV/atom)

1) Pbcn, 119.5 Å³ per formula unit, energy above the lowest 5 meV/atom; a = 5.764 Å, b = 5.286 Å, c = 15.692 Å
   Li: 4 O at 1.94–2.05 Å
   Ti: 4 O at 1.74–1.85 Å
   O: 1 to 2 Ti at 1.74–1.85 Å, 0 to 3 Li at 1.94–2.05 Å
2) P2_1/c, 117.8 Å³ per formula unit, energy above the lowest 23 meV/atom; a = 8.407 Å, b = 5.205 Å, c = 11.525 Å, β = 110.9 °
   Li: 4 O at 1.93–2.03 Å
   Ti: 4 O at 1.74–1.85 Å
   O: 1 to 2 Ti at 1.74–1.85 Å, 0 to 3 Li at 1.93–2.03 Å
3) Ccc2, 123.0 Å³ per formula unit, energy above the lowest 0 meV/atom; a = 6.089 Å, b = 15.590 Å, c = 5.183 Å
   Li: 4 O at 1.96–1.99 Å
   Ti: 4 O at 1.74–1.86 Å
   O: 1 to 2 Ti at 1.74–1.86 Å, 0 to 3 Li at 1.96–1.99 Å

---

Polymorphs of Li7Ti16O32 (±8 kcal/mol)

a) P1, 565.9 Å³ per formula unit, energy above the lowest 5.9 kcal/mol; a = 5.006 Å, b = 11.276 Å, c = 11.279 Å, α = 62.7 °, β = 89.7 °, γ = 89.8 °
   Li: 4 O at 1.83–2.09 Å
   Ti: 6 O at 1.86–2.11 Å, 0 to 1 Ti at 2.78–2.89 Å
   O: 0 to 2 Li at 1.83–2.09 Å, 3 Ti at 1.86–2.11 Å

b) I-42m, 584.8 Å³ per formula unit, energy above the lowest 0.0 kcal/mol; a = 8.362 Å, c = 16.726 Å
   Li: 4 O at 1.99–2.01 Å
   Ti: 6 O at 1.94–2.01 Å
   O: 0 to 1 Li at 1.99–2.01 Å, 3 Ti at 1.94–2.01 Å

---

Polymorphs of LiTi2O4 (±7 meV/atom)

A) Fd-3m, 73.2 Å³ per formula unit, energy above the lowest 0 meV/atom; a = 8.367 Å
   Li: 4 O at 1.99 Å
   Ti: 6 O at 1.99 Å
   O: 1 Li at 1.99 Å, 3 Ti at 1.99 Å

B) Cc, 71.3 Å³ per formula unit, energy above the lowest 28 meV/atom; a = 5.860 Å, b = 10.163 Å, c = 9.576 Å, β = 90.3 °
   Li: 4 O at 1.75–2.00 Å
   Ti: 6 O at 1.95–2.09 Å, 0 to 2 Ti at 2.86–2.89 Å
   O: 1 Li at 1.75–2.00 Å, 3 Ti at 1.95–2.09 Å

C) C2/m, 73.4 Å³ per formula unit, energy above the lowest 46 meV/atom; a = 11.919 Å, b = 3.976 Å, c = 6.484 Å, β = 107.0 °
   Li: 5 O at 1.99–2.02 Å
   Ti: 6 O at 1.78–2.28 Å, 2 Ti at 2.86 Å
   O: 2 to 4 Ti at 1.78–2.28 Å, 0 to 2 Li at 1.99–2.02 Å

---

Polymorphs of Li3Ti8O16

a) Pmmn, 291.9 Å³ per formula unit, relative energy 0 meV/atom; a = 5.909 Å, b = 11.820 Å, c = 8.359 Å
   Li: 4 O at 1.97–2.00 Å
   Ti: 6 O at 1.93–2.01 Å
   O: 3 Ti at 1.93–2.01 Å, 0 to 1 Li at 1.97–2.00 Å
b) P-4m2, 291.8 Å³ per formula unit, relative energy 0 meV/atom; a = 5.908 Å, c = 8.358 Å
   Li: 4 O at 1.98–2.01 Å
   Ti: 6 O at 1.93–2.01 Å
   O: 0 to 1 Li at 1.98–2.01 Å, 3 Ti at 1.93–2.01 Å

---

Crystal structures (±0.05 eV/atom)

Li6Ti2O7
Space group C2/m (No. 12), 30 atoms in the conventional cell
Cell: a = 9.780 Å, b = 5.766 Å, c = 5.046 Å, β = 110.68 °
Li ×8; neighbours 5 O at 1.96–2.07 Å
Li ×4; neighbours 5 O at 1.91–2.17 Å
Ti ×4; neighbours 6 O at 1.83–2.08 Å
O ×2; neighbours 4 Li at 2.00 Å, 2 Ti at 2.08 Å
O ×4; neighbours 2 Ti at 2.00 Å, 4 Li at 2.02 Å
O ×4; neighbours 1 Ti at 1.83 Å, 5 Li at 1.91–1.97 Å
O ×4; neighbours 2 Ti at 1.96 Å, 4 Li at 2.07–2.17 Å
Volume 133.1 Å³ per formula unit, formation energy -2.725 eV/atom

BiPO4
Space group P2_1/c (No. 14), 24 atoms in the conventional cell
Cell: a = 6.447 Å, b = 6.913 Å, c = 8.123 Å, β = 126.56 °
Bi ×4; neighbours 8 O at 2.33–2.67 Å
P ×4; neighbours 4 O at 1.52–1.56 Å
O ×4; neighbours 1 P at 1.52 Å, 2 Bi at 2.53 Å
O ×4; neighbours 1 P at 1.54 Å, 2 Bi at 2.36–2.67 Å
O ×4; neighbours 1 P at 1.56 Å, 2 Bi at 2.33–2.37 Å
O ×4; neighbours 1 P at 1.54 Å, 2 Bi at 2.42–2.45 Å
Volume 72.7 Å³ per formula unit, formation energy -2.095 eV/atom

MgAl2Si2
Space group P-3m1 (No. 164), 5 atoms in the conventional cell
Cell: a = 4.054 Å, c = 6.654 Å
Mg ×1; neighbours 6 Si at 2.85 Å
Al ×2; neighbours 4 Si at 2.48–2.60 Å, 3 Al at 2.95 Å
Si ×2; neighbours 4 Al at 2.48–2.60 Å, 3 Mg at 2.85 Å
Volume 94.7 Å³ per formula unit, formation energy -0.029 eV/atom

---

Polymorphs of Li4Ti15O32 (±30 kJ/mol)

1) R3m, 576.4 Å³ per formula unit, relative energy 116.0 kJ/mol; a = 5.891 Å, c = 57.531 Å
   Li: 4 to 6 O at 1.93–2.12 Å
   Ti: 6 O at 1.87–2.07 Å, 0 to 2 Ti at 2.87 Å
   O: 2 to 3 Ti at 1.87–2.07 Å, 0 to 2 Li at 1.93–2.12 Å

2) R32, 574.3 Å³ per formula unit, relative energy 0.0 kJ/mol; a = 5.885 Å, c = 57.444 Å
   Li: 4 O at 1.92–2.00 Å
   Ti: 6 O at 1.80–2.17 Å, 0 to 2 Ti at 2.84 Å
   O: 2 to 3 Ti at 1.80–2.17 Å, 0 to 1 Li at 1.92–2.00 Å